## ZCuP, Z = Ca, Sr and Ba, space group P6_3/mmc (No. 194) (calculated, ±0.05 eV per atom)

compound: CaCuP, SrCuP, BaCuP
a (Å): 4.040, 4.131, 4.220
c (Å): 7.755, 8.315, 8.967
volume per formula unit (Å³): 54.8, 61.5, 69.2
energy of formation (eV per formula unit): -2.86, -2.84, -2.70

## BaDy2R4, R = O, S and Se, space group Pnma (No. 62) (±0.03 eV per atom)

compound,a (Å),b (Å),c (Å),volume per formula unit (Å³),R–Dy distance (Å),formation energy from the elements (eV per formula unit)
BaDy2O4,10.374,3.454,12.094,108.3,2.24,-25.42
BaDy2S4,12.129,4.042,14.446,177.1,2.70,-17.41
BaDy2Se4,12.642,4.191,15.048,199.3,2.82,-16.13

## BaE2Te4, E = Sm, Gd, Tb, Dy, Ho, Er, Tm and Lu, space group Pnma (No. 62) (±0.7 kcal/mol per atom)

compound,a (Å),b (Å),c (Å),volume per formula unit (Å³),E–Te distance (Å),formation energy (kcal/mol)
BaSm2Te4,13.659,4.502,16.323,250.9,3.07,-293
BaGd2Te4,13.641,4.457,16.222,246.5,3.05,-290
BaTb2Te4,13.628,4.442,16.150,244.4,3.04,-292
BaDy2Te4,13.602,4.435,16.101,242.8,3.03,-295
BaHo2Te4,13.573,4.421,16.054,240.9,3.02,-295
BaEr2Te4,13.553,4.407,16.015,239.1,3.01,-295
BaTm2Te4,13.531,4.398,15.977,237.7,3.00,-292
BaLu2Te4,13.487,4.367,15.895,234.0,2.97,-286

## BaAFe4O7, A = Dy, Ho, Er and Tm, space group C2 (No. 5)

- BaDyFe4O7: a 8.647 Å, b 9.203 Å, c 6.131 Å, β 133.5 °, A–O distance 2.23 Å, formation energy -661 kcal/mol
- BaHoFe4O7: a 8.651 Å, b 9.177 Å, c 6.133 Å, β 133.6 °, A–O distance 2.22 Å, formation energy -663 kcal/mol
- BaErFe4O7: a 8.649 Å, b 9.159 Å, c 6.133 Å, β 133.7 °, A–O distance 2.22 Å, formation energy -665 kcal/mol
- BaTmFe4O7: a 8.646 Å, b 9.136 Å, c 6.130 Å, β 133.8 °, A–O distance 2.21 Å, formation energy -665 kcal/mol